# Mixtures of solids and their lowest-energy products at 0 K (calculated)

CdTe + Pr2Te3: no products of lower energy found

3 IrF4 + 3 SbF3 ⟶ Ir + 2 IrF3 + 3 SbF5
Formation energies (eV): IrF4 -6.940; SbF3 -9.673; Ir 0.000; IrF3 -5.637; SbF5 -13.962.
ΔE = 1×(0.000) + 2×(-5.637) + 3×(-13.962) − 3×(-6.940) − 3×(-9.673) ≈ -3.32 ± 0.5 eV

2 ZrS2 + Cu ⟶ CuZr2S4
Formation energies (eV): ZrS2 -5.23; Cu 0.00; CuZr2S4 -10.63.
ΔE = 1×(-10.63) − 2×(-5.23) − 1×(0.00) = -0.17 ± 0.2 eV

Rh2S3 + Li2S: no products of lower energy found

ReS2 + ZnS: no products of lower energy found

CsF + XeF6 ⟶ CsXeF7
Formation energies (eV): CsF -5.755; XeF6 -3.475; CsXeF7 -10.084.
ΔE = 1×(-10.084) − 1×(-5.755) − 1×(-3.475) ≈ -0.85 ± 0.07 eV

2 AgCl + Zn ⟶ 2 Ag + ZnCl2
Formation energies (eV): AgCl -1.32; Zn 0.00; Ag 0.00; ZnCl2 -4.35.
ΔE = 2×(0.00) + 1×(-4.35) − 2×(-1.32) − 1×(0.00) = -1.71 ± 0.1 eV

Y2Se3 + 2 Nd ⟶ Y + 2 NdSe + YSe
Formation energies (eV): Y2Se3 -10.9827; Nd 0.0000; Y 0.0000; NdSe -4.3230; YSe -4.0718.
ΔE = 1×(0.0000) + 2×(-4.3230) + 1×(-4.0718) − 1×(-10.9827) − 2×(0.0000) ≈ -1.74 ± 0.3 eV

---

2 Yb2O3 + 3 Th → 4 Yb + 3 ThO2   -31 ± 6 kcal/mol
Ce2S3 + Pr2S3: no products of lower energy found
3 CuCl2 + 2 Fe → Cu + 2 CuCl + 2 FeCl2   -74 ± 5 kcal/mol
Au2O3 + BaO → BaAu2O4   -53 ± 3 kcal/mol
ZrCl4 + ReCl4: no products of lower energy found
Li2S + ReS2: no products of lower energy found

---

CaF2 + CrF3: no products of lower energy found

HfS2 + BaS ⟶ BaHfS3
Formation energies (kJ/mol): HfS2 -515; BaS -473; BaHfS3 -1036.
ΔE = 1×(-1036) − 1×(-515) − 1×(-473) = -48 ± 11 kJ/mol

3 PbSe2 + 4 Pm ⟶ 3 Pb + 2 Pm2Se3
Formation energies (kJ/mol): PbSe2 -93.5; Pm 0.0; Pb 0.0; Pm2Se3 -1078.1.
ΔE = 3×(0.0) + 2×(-1078.1) − 3×(-93.5) − 4×(0.0) ≈ -1876 ± 50 kJ/mol

NbCl5 + HCl: no products of lower energy found

PbBr2 + SnBr2: no products of lower energy found

Nb2O5 + Sb2O5: no products of lower energy found

HfS2 + PtS2: no products of lower energy found

ReS2 + GeS2: no products of lower energy found

As2Se3 + 3 Pd ⟶ PdSe + 2 PdAsSe
Formation energies (kJ/mol): As2Se3 -68.0; Pd 0.0; PdSe -74.8; PdAsSe -114.5.
ΔE = 1×(-74.8) + 2×(-114.5) − 1×(-68.0) − 3×(0.0) ≈ -236 ± 30 kJ/mol

NaBr + Zr: no products of lower energy found